Relaxed crystal structures (computed, ±1.2 kcal/mol per atom)

### Eu2Mo2WO12
Space group C2/c (No. 15), 68 atoms in the conventional cell
Cell: a = 7.574 Å, b = 11.377 Å, c = 11.439 Å, β = 109.12 °
Eu ×8 at 0.8326 0.8774 0.4079; neighbours 8 O at 2.36–2.44 Å
Mo ×8 at 0.6467 0.8909 0.0569; neighbours 5 O at 1.73–2.26 Å
W ×4 at 0.5000 0.6305 0.2500; neighbours 4 O at 1.76–1.81 Å
O ×8 at 0.8621 0.9547 0.0431; neighbours 1 Mo at 1.84 Å, 2 Eu at 2.36–2.42 Å
O ×8 at 0.6694 0.5411 0.2202; neighbours 1 W at 1.76 Å, 1 Eu at 2.37 Å
O ×8 at 0.6270 0.7093 0.3900; neighbours 1 W at 1.81 Å, 2 Eu at 2.43 Å
O ×8 at 0.9470 0.7145 0.0553; neighbours 1 Mo at 1.73 Å, 1 Eu at 2.44 Å
O ×8 at 0.7320 0.8146 0.1986; neighbours 1 Mo at 1.76 Å, 1 Eu at 2.37 Å
O ×8 at 0.5521 0.9638 0.4153; neighbours 2 Mo at 1.84–2.26 Å, 1 Eu at 2.37 Å
Volume 232.8 Å³ per formula unit, formation energy -1008 kcal/mol

---

### Eu2MoW2O12
Space group C2/c (No. 15), 68 atoms in the conventional cell
Cell: a = 7.665 Å, b = 11.442 Å, c = 11.358 Å, β = 109.59 °
Eu ×8 at 0.1769 0.3733 0.5930; neighbours 8 O at 2.34–2.45 Å
Mo ×4 at 0.0000 0.6184 0.7500; neighbours 4 O at 1.74–1.80 Å
W ×8 at 0.3459 0.3565 0.9502; neighbours 5 O at 1.74–2.14 Å
O ×8 at 0.1951 0.7065 0.7783; neighbours 1 Mo at 1.74 Å, 1 Eu at 2.40 Å
O ×8 at 0.6376 0.5345 0.9393; neighbours 1 W at 1.74 Å, 1 Eu at 2.43 Å
O ×8 at 0.0752 0.7987 0.9607; neighbours 1 W at 1.84 Å, 2 Eu at 2.34–2.44 Å
O ×8 at 0.8873 0.2871 0.5777; neighbours 2 W at 1.88–2.14 Å, 1 Eu at 2.38 Å
O ×8 at 0.9858 0.5402 0.6095; neighbours 1 Mo at 1.80 Å, 2 Eu at 2.43–2.45 Å
O ×8 at 0.2798 0.4291 0.8030; neighbours 1 W at 1.78 Å, 1 Eu at 2.34 Å
Volume 234.6 Å³ per formula unit, formation energy -1031 kcal/mol

---

### EuMo6S8
Space group R-3 (No. 148), 45 atoms in the conventional cell
Cell: a = 9.105 Å, c = 11.533 Å
Eu ×3 at 0.6667 0.3333 0.3333; neighbours 8 S at 2.82–3.06 Å
Mo ×18 at 0.3178 0.4911 0.2638; neighbours 5 S at 2.39–2.57 Å, 4 Mo at 2.65–2.71 Å
S ×6 at 0.3333 0.6667 0.4225; neighbours 3 Mo at 2.39 Å, 1 Eu at 2.82 Å
S ×18 at 0.0041 0.3739 0.2490; neighbours 4 Mo at 2.44–2.57 Å, 1 Eu at 3.06 Å
Volume 276.0 Å³ per formula unit, formation energy -351 kcal/mol

---

### EuN
Space group Fm-3m (No. 225), 8 atoms in the conventional cell
Cell: a = 4.992 Å
Eu ×4 at 0.0000 0.0000 0.0000; neighbours 6 N at 2.50 Å
N ×4 at 0.5000 0.0000 0.0000; neighbours 6 Eu at 2.50 Å
Volume 31.1 Å³ per formula unit, formation energy -57 kcal/mol

---

### Eu2N
Space group Fd-3m (No. 227), 48 atoms in the conventional cell, origin choice 2
Cell: a = 10.675 Å
Eu ×32 at 0.9896 0.2604 0.9896; neighbours 3 N at 2.56 Å
N ×16 at 0.0000 0.2500 0.7500; neighbours 6 Eu at 2.56 Å
Volume 76.0 Å³ per formula unit, formation energy -49 kcal/mol

---

### Eu2N
Space group P4_2/mnm (No. 136), 6 atoms in the conventional cell
Cell: a = 6.260 Å, c = 3.689 Å
Eu ×4 at 0.3045 0.3045 0.0000; neighbours 3 N at 2.53–2.70 Å
N ×2 at 0.0000 0.0000 0.0000; neighbours 6 Eu at 2.53–2.70 Å
Volume 72.3 Å³ per formula unit, formation energy -43 kcal/mol

---

### EuN3O9
Space group P2_1/c (No. 14), 52 atoms in the conventional cell
Cell: a = 10.981 Å, b = 6.203 Å, c = 9.722 Å, β = 93.09 °
Eu ×4 at 0.2628 0.3227 0.7903; neighbours 10 O at 2.38–2.66 Å
N ×4 at 0.5052 0.6143 0.6687; neighbours 3 O at 1.23–1.26 Å
N ×4 at 0.7904 0.2725 0.6925; neighbours 3 O at 1.24–1.26 Å
N ×4 at 0.1167 0.2857 0.0329; neighbours 3 O at 1.22–1.30 Å
O ×4 at 0.5743 0.5730 0.7732; neighbours 1 N at 1.26 Å, 1 Eu at 2.47 Å
O ×4 at 0.5453 0.7359 0.5790; neighbours 1 N at 1.25 Å, 1 Eu at 2.46 Å
O ×4 at 0.4013 0.5387 0.6549; neighbours 1 N at 1.23 Å, 1 Eu at 2.46 Å
O ×4 at 0.7228 0.1820 0.6016; neighbours 1 N at 1.26 Å, 1 Eu at 2.47 Å
O ×4 at 0.8149 0.4670 0.6849; neighbours 1 N at 1.24 Å, 1 Eu at 2.38 Å
O ×4 at 0.8341 0.1612 0.7901; neighbours 1 N at 1.25 Å, 1 Eu at 2.46 Å
O ×4 at 0.2345 0.2729 0.0440; neighbours 1 N at 1.30 Å, 2 Eu at 2.47–2.52 Å
O ×4 at 0.0703 0.3421 0.9201; neighbours 1 N at 1.23 Å, 1 Eu at 2.52 Å
O ×4 at 0.0599 0.2396 0.1338; neighbours 1 N at 1.22 Å, 1 Eu at 2.66 Å
Volume 165.3 Å³ per formula unit, formation energy -278 kcal/mol

---

### EuTaNO2
Space group P4mm (No. 99), 5 atoms in the conventional cell
Cell: a = 3.963 Å, c = 4.210 Å
Eu ×1 at 0.5000 0.5000 0.0415; neighbours 8 O at 2.68–3.12 Å, 4 N at 2.81 Å
Ta ×1 at 0.0000 0.0000 0.5375; neighbours 2 N at 1.86–2.35 Å, 4 O at 2.00 Å
N ×1 at 0.0000 0.0000 0.9799; neighbours 2 Ta at 1.86–2.35 Å, 4 Eu at 2.81 Å
O ×2 at 0.0000 0.5000 0.4705; neighbours 2 Ta at 2.00 Å, 4 Eu at 2.68–3.12 Å
Volume 66.1 Å³ per formula unit, formation energy -300 kcal/mol